# Crystal structures (computed, from a machine-learned potential, ±1.2 kcal/mol per atom)

MoTeCl7O
Space group P2_1/c (No. 14), 40 atoms in the conventional cell
Cell: a = 7.241 Å, b = 12.692 Å, c = 11.474 Å, β = 94.42 °
Te ×4; neighbours 3 Cl at 2.31 Å
Mo ×4; neighbours 1 O at 1.65 Å, 5 Cl at 2.37–2.85 Å
Cl ×4; neighbours 1 Mo at 2.37 Å
Cl ×4; neighbours 1 Te at 2.31 Å
Cl ×4; neighbours 1 Te at 2.32 Å
Cl ×4; neighbours 1 Mo at 2.38 Å
Cl ×4; neighbours 1 Mo at 2.38 Å
Cl ×4; neighbours 2 Mo at 2.38–2.85 Å
Cl ×4; neighbours 1 Te at 2.31 Å
O ×4; neighbours 1 Mo at 1.65 Å
Volume 262.8 Å³ per formula unit, formation energy -227 kcal/mol

LiTmPt2
Space group Fm-3m (No. 225), 16 atoms in the conventional cell
Cell: a = 6.472 Å
Li ×4; neighbours 8 Pt at 2.80 Å, 6 Tm at 3.24 Å
Tm ×4; neighbours 8 Pt at 2.80 Å, 6 Li at 3.24 Å, 12 Tm at 4.58 Å
Pt ×8; neighbours 4 Li at 2.80 Å, 4 Tm at 2.80 Å, 6 Pt at 3.24 Å
Volume 67.8 Å³ per formula unit, formation energy -76 kcal/mol
Same arrangement of atoms: MgPrAg2, PmAg2Al, MgPaRh2